## Crystal structures (computed, machine-learned potential, ±3 kJ/mol per atom)

### MgCo5CrO12
Space group P1 (No. 1), 19 atoms in the conventional cell
Cell: a = 4.839 Å, b = 4.839 Å, c = 9.341 Å, α = 94.46 °, β = 95.30 °, γ = 119.99 °
Mg ×1; neighbours 6 O at 2.06–2.14 Å
Cr ×1; neighbours 6 O at 1.76–2.03 Å
Co ×1; neighbours 6 O at 1.85–1.91 Å
Co ×1; neighbours 6 O at 1.87–1.92 Å
Co ×1; neighbours 6 O at 1.87–1.93 Å
Co ×1; neighbours 6 O at 1.85–1.91 Å
Co ×1; neighbours 6 O at 1.85–1.91 Å
O ×1; neighbours 2 Co at 1.88–1.92 Å, 1 Cr at 2.03 Å, 1 Mg at 2.06 Å
O ×1; neighbours 1 Cr at 1.82 Å, 2 Co at 1.87 Å
O ×1; neighbours 3 Co at 1.91 Å, 1 Mg at 2.12 Å
O ×1; neighbours 3 Co at 1.90 Å, 1 Mg at 2.12 Å
O ×1; neighbours 3 Co at 1.85 Å
O ×1; neighbours 3 Co at 1.85 Å
O ×1; neighbours 3 Co at 1.85 Å
O ×1; neighbours 2 Co at 1.88 Å, 1 Cr at 2.02 Å, 1 Mg at 2.14 Å
O ×1; neighbours 2 Co at 1.89–1.93 Å, 1 Cr at 1.97 Å, 1 Mg at 2.09 Å
O ×1; neighbours 1 Cr at 1.76 Å, 2 Co at 1.90 Å
O ×1; neighbours 1 Cr at 1.78 Å, 2 Co at 1.87 Å
O ×1; neighbours 3 Co at 1.90 Å, 1 Mg at 2.12 Å
Volume 186.7 Å³ per formula unit, formation energy -2562 kJ/mol

### Mg6CoCrO8
Space group P4/mmm (No. 123), 16 atoms in the conventional cell
Cell: a = 4.220 Å, c = 8.381 Å
Mg ×1; neighbours 6 O at 2.10 Å
Mg ×1; neighbours 6 O at 2.09–2.11 Å
Mg ×4; neighbours 6 O at 2.08–2.11 Å
Cr ×1; neighbours 6 O at 2.05–2.11 Å
Co ×1; neighbours 6 O at 2.11–2.14 Å
O ×2; neighbours 1 Cr at 2.05 Å, 4 Mg at 2.11 Å, 1 Co at 2.14 Å
O ×2; neighbours 6 Mg at 2.09–2.11 Å
O ×2; neighbours 4 Mg at 2.08–2.11 Å, 2 Co at 2.11 Å
O ×2; neighbours 4 Mg at 2.11 Å, 2 Cr at 2.11 Å
Volume 149.3 Å³ per formula unit, formation energy -4159 kJ/mol

### MgCo2Cr2O8
Space group Amm2 (No. 38), 26 atoms in the conventional cell
Cell: a = 6.223 Å, b = 5.574 Å, c = 8.565 Å
Mg ×2; neighbours 4 O at 1.94–2.01 Å
Cr ×2; neighbours 4 O at 1.62–1.83 Å
Cr ×2; neighbours 4 O at 1.69–1.73 Å
Co ×4; neighbours 6 O at 2.03–2.14 Å
O ×4; neighbours 1 Cr at 1.62 Å, 1 Co at 2.08 Å
O ×4; neighbours 1 Cr at 1.73 Å, 1 Mg at 1.94 Å, 1 Co at 2.03 Å
O ×4; neighbours 1 Cr at 1.69 Å, 2 Co at 2.08 Å
O ×4; neighbours 1 Cr at 1.83 Å, 1 Mg at 2.01 Å, 2 Co at 2.14 Å
Volume 148.6 Å³ per formula unit, formation energy -2203 kJ/mol

### Mg14CoCrO16
Space group Pmmm (No. 47), 32 atoms in the conventional cell
Cell: a = 4.197 Å, b = 8.351 Å, c = 8.473 Å
Mg ×1; neighbours 6 O at 2.07–2.10 Å
Mg ×1; neighbours 6 O at 2.03–2.10 Å
Mg ×2; neighbours 6 O at 2.09–2.12 Å
Mg ×2; neighbours 6 O at 2.09–2.15 Å
Mg ×2; neighbours 6 O at 2.09–2.12 Å
Mg ×2; neighbours 6 O at 2.08–2.12 Å
Mg ×4; neighbours 6 O at 2.09–2.14 Å
Cr ×1; neighbours 6 O at 2.07–2.21 Å
Co ×1; neighbours 6 O at 2.09–2.16 Å
O ×2; neighbours 5 Mg at 2.08–2.10 Å, 1 Co at 2.09 Å
O ×2; neighbours 1 Cr at 2.07 Å, 5 Mg at 2.10–2.14 Å
O ×4; neighbours 6 Mg at 2.09–2.12 Å
O ×1; neighbours 4 Mg at 2.09–2.12 Å, 2 Co at 2.10 Å
O ×1; neighbours 6 Mg at 2.08–2.12 Å
O ×1; neighbours 6 Mg at 2.09 Å
O ×1; neighbours 4 Mg at 2.09–2.15 Å, 2 Cr at 2.10 Å
O ×2; neighbours 5 Mg at 2.07–2.10 Å, 1 Co at 2.16 Å
O ×2; neighbours 5 Mg at 2.03–2.10 Å, 1 Cr at 2.21 Å
Volume 297.0 Å³ per formula unit, formation energy -8983 kJ/mol

---

Mg14CoCrO16
Space group Pmmm (No. 47), 32 atoms in the conventional cell
Cell: a = 4.212 Å, b = 8.374 Å, c = 8.383 Å
Mg ×1; neighbours 6 O at 2.05–2.11 Å
Mg ×1; neighbours 6 O at 2.08–2.11 Å
Mg ×2; neighbours 6 O at 2.08–2.11 Å
Mg ×2; neighbours 6 O at 2.09 Å
Mg ×2; neighbours 6 O at 2.09–2.11 Å
Mg ×2; neighbours 6 O at 2.09–2.11 Å
Mg ×4; neighbours 6 O at 2.08–2.11 Å
Cr ×1; neighbours 6 O at 2.05–2.11 Å
Co ×1; neighbours 6 O at 2.11–2.14 Å
O ×2; neighbours 5 Mg at 2.05–2.11 Å, 1 Co at 2.14 Å
O ×2; neighbours 1 Cr at 2.09 Å, 5 Mg at 2.10–2.11 Å
O ×4; neighbours 6 Mg at 2.09–2.11 Å
O ×1; neighbours 4 Mg at 2.08 Å, 2 Co at 2.11 Å
O ×1; neighbours 4 Mg at 2.10–2.11 Å, 2 Cr at 2.11 Å
O ×1; neighbours 6 Mg at 2.09 Å
O ×1; neighbours 6 Mg at 2.09–2.11 Å
O ×2; neighbours 1 Cr at 2.05 Å, 4 Mg at 2.09 Å, 1 Co at 2.14 Å
O ×2; neighbours 6 Mg at 2.08–2.11 Å
Volume 295.7 Å³ per formula unit, formation energy -8986 kJ/mol

MgCo5CrO12
Space group P1 (No. 1), 19 atoms in the conventional cell
Cell: a = 4.848 Å, b = 4.848 Å, c = 9.334 Å, α = 94.94 °, β = 94.96 °, γ = 120.00 °
Mg ×1; neighbours 6 O at 2.10–2.12 Å
Cr ×1; neighbours 6 O at 1.80–1.99 Å
Co ×1; neighbours 6 O at 1.84–1.94 Å
Co ×1; neighbours 6 O at 1.88–1.91 Å
Co ×1; neighbours 6 O at 1.86–1.90 Å
Co ×1; neighbours 6 O at 1.84–1.94 Å
Co ×1; neighbours 6 O at 1.85–1.94 Å
O ×1; neighbours 2 Co at 1.89 Å, 1 Cr at 1.99 Å, 1 Mg at 2.12 Å
O ×1; neighbours 1 Cr at 1.80 Å, 2 Co at 1.86 Å
O ×1; neighbours 3 Co at 1.89–1.94 Å, 1 Mg at 2.10 Å
O ×1; neighbours 3 Co at 1.89–1.94 Å, 1 Mg at 2.10 Å
O ×1; neighbours 3 Co at 1.86 Å
O ×1; neighbours 3 Co at 1.84 Å
O ×1; neighbours 3 Co at 1.84 Å
O ×1; neighbours 2 Co at 1.90 Å, 1 Cr at 1.99 Å, 1 Mg at 2.12 Å
O ×1; neighbours 2 Co at 1.89 Å, 1 Cr at 1.99 Å, 1 Mg at 2.12 Å
O ×1; neighbours 1 Cr at 1.80 Å, 2 Co at 1.86 Å
O ×1; neighbours 1 Cr at 1.80 Å, 2 Co at 1.86 Å
O ×1; neighbours 3 Co at 1.89–1.94 Å, 1 Mg at 2.10 Å
Volume 187.2 Å³ per formula unit, formation energy -2559 kJ/mol